# Relaxed crystal structure (calculated, machine-learned potential, ±0.05 eV/atom)

### H2Si2O5
Space group P1 (No. 1), 18 atoms in the conventional cell
Cell: a = 4.725 Å, b = 6.235 Å, c = 7.835 Å, α = 110.76 °, β = 97.84 °, γ = 93.23 °
Si ×1 at 0.5825 0.5023 0.2237; neighbours 4 O at 1.57–1.74 Å
Si ×1 at 0.4467 0.4864 0.8049; neighbours 4 O at 1.54–1.78 Å
Si ×1 at 0.9694 0.7932 0.8132; neighbours 4 O at 1.59–1.64 Å
Si ×1 at 0.0474 0.1943 0.1940; neighbours 4 O at 1.57–1.65 Å
H ×1 at 0.8710 0.5229 0.0124; neighbours 1 O at 0.98 Å
H ×1 at 0.7953 0.8098 0.4659; neighbours 1 O at 0.98 Å
H ×1 at 0.1817 0.0120 0.6712; neighbours 1 O at 1.01 Å
H ×1 at 0.2701 0.1361 0.4523; neighbours 1 O at 0.99 Å
O ×1 at 0.6648 0.5023 0.0141; neighbours 1 H at 0.98 Å, 2 Si at 1.74–1.78 Å
O ×1 at 0.9230 0.0095 0.9902; neighbours 2 Si at 1.61 Å
O ×1 at 0.7849 0.3308 0.2757; neighbours 2 Si at 1.59–1.62 Å
O ×1 at 0.6703 0.6252 0.7329; neighbours 2 Si at 1.61 Å
O ×1 at 0.2009 0.6468 0.8873; neighbours 2 Si at 1.63 Å
O ×1 at 0.2531 0.3946 0.1627; neighbours 2 Si at 1.60–1.65 Å
O ×1 at 0.6328 0.7602 0.3630; neighbours 1 H at 0.98 Å, 1 Si at 1.57 Å
O ×1 at 0.3450 0.2327 0.6804; neighbours 1 Si at 1.54 Å
O ×1 at 0.0595 0.8627 0.6493; neighbours 1 H at 1.01 Å, 1 Si at 1.59 Å
O ×1 at 0.2026 0.0692 0.3170; neighbours 1 H at 0.99 Å, 1 Si at 1.57 Å
Volume 106.2 Å³ per formula unit, formation energy -2.357 eV/atom